Crystal structures (computed, ±1.2 kcal/mol per atom)

### SrCa3Al6H2Si6O26
Space group Pm (No. 6), 44 atoms in the conventional cell
Cell: a = 8.848 Å, b = 5.550 Å, c = 10.160 Å, β = 115.09 °
Sr ×1 at 0.4042 0.5000 0.5754
Ca ×1 at 0.7636 0.0000 0.1579
Ca ×1 at 0.2323 0.5000 0.8417
Ca ×1 at 0.6114 0.0000 0.4233
Al ×1 at 0.2833 0.5000 0.2171
Al ×1 at 0.7146 0.0000 0.7794
Al ×2 at 0.9987 0.2497 0.9989
Al ×2 at 0.0007 0.2495 0.5009
Si ×1 at 0.1782 0.0000 0.3108
Si ×1 at 0.8208 0.5000 0.6860
Si ×1 at 0.3384 0.0000 0.0490
Si ×1 at 0.6629 0.5000 0.9540
Si ×1 at 0.6794 0.5000 0.2788
Si ×1 at 0.3218 0.0000 0.7254
H ×1 at 0.0465 0.5000 0.3184
H ×1 at 0.9534 0.0000 0.6818
O ×1 at 0.0720 0.5000 0.4214
O ×1 at 0.9255 0.0000 0.5783
O ×2 at 0.7867 0.2605 0.3519
O ×2 at 0.2112 0.7633 0.6532
O ×1 at 0.6592 0.5000 0.1124
O ×1 at 0.3560 0.0000 0.8958
O ×2 at 0.2344 0.2484 0.0469
O ×2 at 0.7631 0.7490 0.9498
O ×1 at 0.0589 0.0000 0.3991
O ×1 at 0.9426 0.5000 0.6012
O ×1 at 0.0334 0.0000 0.1402
O ×1 at 0.9622 0.5000 0.8573
O ×2 at 0.2950 0.2366 0.3424
O ×2 at 0.7031 0.7379 0.6512
O ×1 at 0.5067 0.5000 0.2915
O ×1 at 0.4912 0.0000 0.7058
O ×1 at 0.0512 0.5000 0.1292
O ×1 at 0.9463 0.0000 0.8678
O ×1 at 0.5178 0.0000 0.1764
O ×1 at 0.4801 0.5000 0.8336
Volume 451.8 Å³ per formula unit, formation energy -3328 kcal/mol

### Sr3Eu
Space group Fm-3m (No. 225), 16 atoms in the conventional cell
Cell: a = 9.435 Å
Sr ×8 at 0.7500 0.7500 0.7500
Sr ×4 at 0.0000 0.0000 0.0000
Eu ×4 at 0.0000 0.0000 0.5000
Volume 210.0 Å³ per formula unit, formation energy 2 kcal/mol
Same arrangement of atoms: LiCd3, Ti3In, BaYb3, Cr3Fe